## Reaction energies between solids at 0 K (calculated)

3 CaCl2 + Al2O3 → 3 CaO + 2 AlCl3   182 ± 5 kcal/mol
3 KF + GaI3 → 3 KI + GaF3   −46 ± 1.7 kcal/mol
Li2Se + Ag2S → Li2S + Ag2Se   −9 ± 4 kcal/mol
4 AgCl + ZrI4 → 4 AgI + ZrCl4   −55 ± 2 kcal/mol
3 ZnSe + Nd2Te3 → 3 ZnTe + Nd2Se3   −12 ± 8 kcal/mol
2 Sr3N2 + 3 HfBr4 → 6 SrBr2 + Hf3N4   −658 ± 20 kcal/mol
SrSe + BaF2 → SrF2 + BaSe   −5 ± 3 kcal/mol
3 ZnF2 + 2 LaI3 → 3 ZnI2 + 2 LaF3   −104 ± 3 kcal/mol
Rb2O + 2 CsBr → 2 RbBr + Cs2O   2 ± 3 kcal/mol
3 CdO + 2 NdCl3 → 3 CdCl2 + Nd2O3   −34 ± 5 kcal/mol


CaCl2 + SrSe -> CaSe + SrCl2   -6 ± 3 kcal/mol
Ag2O + ZnCl2 -> 2 AgCl + ZnO   -36 ± 2 kcal/mol
4 AgBr + ZrI4 -> 4 AgI + ZrBr4   -17 ± 2 kcal/mol


## Bond lengths by coordination number

Ca(II)–Cl: neighbours 6; average length, median 2.69 Å; average length, middle 80% 2.66–2.73 Å; crystals 13; example CaCl2. Ca(II)–Cl: neighbours 8; average length, median 2.93 Å; average length, middle 80% 2.88–2.94 Å; crystals 4; example CaCl2.


## Polymorphs of Na13Ca7S12Cl2O48F (±13 kcal/mol)

A) P1, 1043.6 Å³ per formula unit, relative energy 0.0 kcal/mol
   Na: 5 to 9 O at 2.27–3.04 Å, 0 to 1 Cl at 2.74–3.09 Å
   Ca: 6 to 9 O at 2.33–3.14 Å, 0 to 1 F at 2.27–2.31 Å, 0 to 1 Cl at 2.84–3.24 Å
   S: 4 O at 1.45–1.50 Å
   Cl: 3 to 4 Na at 2.74–3.09 Å, 2 to 3 Ca at 2.84–3.24 Å
   O: 1 S at 1.45–1.50 Å, 0 to 3 Na at 2.27–3.04 Å, 0 to 2 Ca at 2.33–3.14 Å
   F: 3 Ca at 2.27–2.31 Å

B) P1, 1059.8 Å³ per formula unit, relative energy 17.7 kcal/mol
   Na: 0 to 1 F at 2.22 Å, 5 to 9 O at 2.26–3.05 Å, 0 to 1 Cl at 2.85–3.35 Å
   Ca: 6 to 9 O at 2.28–3.07 Å, 0 to 1 Cl at 2.66–3.55 Å, 0 to 1 F at 2.14 Å
   S: 4 O at 1.45–1.51 Å
   Cl: 2 to 4 Ca at 2.66–3.55 Å, 0 to 4 Na at 2.85–3.35 Å
   O: 1 S at 1.45–1.51 Å, 0 to 3 Ca at 2.28–3.07 Å, 0 to 3 Na at 2.26–3.05 Å
   F: 1 Ca at 2.14 Å, 2 Na at 2.22 Å


## Reaction energies between solids at 0 K

2 CaCl2 + ZrTe2 = 2 CaTe + ZrCl4
Formation energies (eV): CaCl2 -8.30; ZrTe2 -3.08; CaTe -3.79; ZrCl4 -10.24.
ΔE = 2×(-3.79) + 1×(-10.24) − 2×(-8.30) − 1×(-3.08) = 1.86 ± 0.3 eV

2 RbBr + ZnF2 = 2 RbF + ZnBr2
Formation energies (eV): RbBr -4.027; ZnF2 -8.007; RbF -5.779; ZnBr2 -3.321.
ΔE = 2×(-5.779) + 1×(-3.321) − 2×(-4.027) − 1×(-8.007) ≈ 1.18 ± 0.05 eV

Cs2Te + CaBr2 = 2 CsBr + CaTe
Formation energies (eV): Cs2Te -3.675; CaBr2 -6.963; CsBr -4.146; CaTe -3.788.
ΔE = 2×(-4.146) + 1×(-3.788) − 1×(-3.675) − 1×(-6.963) ≈ -1.44 ± 0.18 eV


CaCl2 + CdBr2 -> CaBr2 + CdCl2   40 ± 4 kJ/mol
6 NaBr + Zn3N2 -> 2 Na3N + 3 ZnBr2   1350 ± 60 kJ/mol
3 CdS + 2 LuI3 -> 3 CdI2 + Lu2S3   -166 ± 30 kJ/mol


## Crystal structure (±0.03 eV/atom)

CaNCl3
Space group P2_12_12_1 (No. 19), 20 atoms in the conventional cell
Cell: a = 7.343 Å, b = 8.077 Å, c = 8.893 Å
Ca ×4 at 0.0398 0.1195 0.6215; neighbours 2 N at 2.40–2.42 Å, 6 Cl at 2.64–3.51 Å
N ×4 at 0.1834 0.7453 0.0383; neighbours 2 Cl at 1.78–1.79 Å, 2 Ca at 2.40–2.42 Å
Cl ×4 at 0.5621 0.8482 0.8115; neighbours 1 N at 1.78 Å, 2 Ca at 2.87–3.51 Å
Cl ×4 at 0.4043 0.0491 0.5170; neighbours 1 N at 1.79 Å, 2 Ca at 2.89–3.11 Å
Cl ×4 at 0.0181 0.7930 0.6318; neighbours 2 Ca at 2.64 Å
Volume 131.8 Å³ per formula unit, formation energy -0.896 eV/atom


## Polymorphs of CaCl2O4 (±5 kJ/mol)

a) Ccce, 100.1 Å³ per formula unit, relative energy 0.0 kJ/mol; a = 5.708 Å, b = 12.358 Å, c = 5.678 Å; origin choice 2
   Ca (0.000, 0.750, 0.250): 8 O at 2.46 Å, 8 Cl at 3.54 Å
   Cl (0.000, 0.579, 0.750): 2 O at 1.57 Å, 4 Ca at 3.54 Å
   O (0.839, 0.651, 0.909): 1 Cl at 1.57 Å, 2 Ca at 2.46 Å

b) P-1, 137.1 Å³ per formula unit, relative energy 28.0 kJ/mol; a = 4.535 Å, b = 8.088 Å, c = 8.456 Å, α = 107.1 °, β = 103.1 °, γ = 103.1 °
   Ca (0.888, 0.743, 0.059): 3 O at 2.31–2.35 Å, 5 Cl at 2.72–3.47 Å
   Cl (0.344, 0.046, 0.649): 1 O at 1.61 Å, 2 Ca at 3.10–3.47 Å
   Cl (0.246, 0.584, 0.884): 3 Ca at 2.72–2.79 Å
   O (0.849, 0.000, 0.991): 1 O at 1.35 Å, 2 Ca at 2.34 Å
   O (0.722, 0.732, 0.634): 1 O at 1.21 Å
   O (0.290, 0.852, 0.323): 1 Cl at 1.61 Å, 1 Ca at 2.31 Å
   O (0.799, 0.641, 0.519): 1 O at 1.21 Å

c) P-1, 130.5 Å³ per formula unit, relative energy 2.1 kJ/mol; a = 4.249 Å, b = 6.033 Å, c = 10.466 Å, α = 85.1 °, β = 88.8 °, γ = 77.5 °
   Ca (0.853, 0.234, 0.872): 5 O at 2.28–2.75 Å, 6 Cl at 2.93–3.50 Å
   Cl (0.597, 0.722, 0.892): 1 O at 1.66 Å, 4 Ca at 2.93–3.50 Å
   Cl (0.301, 0.442, 0.649): 1 O at 1.69 Å, 2 Ca at 3.31 Å
   O (0.132, 0.142, 0.062): 1 Cl at 1.66 Å, 2 Ca at 2.30 Å
   O (0.935, 0.009, 0.652): 1 O at 1.20 Å, 1 Ca at 2.75 Å
   O (0.330, 0.317, 0.800): 1 Cl at 1.69 Å, 2 Ca at 2.28–2.30 Å
   O (0.739, 0.925, 0.603): 1 O at 1.20 Å


## Polymorphs of Ca5P3ClO12 (±7 meV/atom)

A) P6_3, 269.9 Å³ per formula unit, energy above the lowest 1 meV/atom; a = 9.659 Å, c = 6.680 Å
   Ca: 6 to 9 O at 2.29–3.10 Å, 0 to 2 Cl at 2.83–3.16 Å
   P: 4 O at 1.53–1.55 Å
   Cl: 6 Ca at 2.83–3.16 Å
   O: 1 P at 1.53–1.55 Å, 3 Ca at 2.29–3.10 Å

B) P2_1/c, 270.3 Å³ per formula unit, energy above the lowest 0 meV/atom; a = 9.639 Å, b = 6.720 Å, c = 19.263 Å, β = 120.0 °
   Ca: 6 to 9 O at 2.29–3.03 Å, 0 to 2 Cl at 2.75–3.31 Å
   P: 4 O at 1.53–1.55 Å
   Cl: 6 Ca at 2.75–3.31 Å
   O: 1 P at 1.53–1.55 Å, 3 Ca at 2.29–3.03 Å

C) P6_3/m, 269.4 Å³ per formula unit, energy above the lowest 1 meV/atom; a = 9.661 Å, c = 6.665 Å
   Ca: 6 to 9 O at 2.29–3.12 Å, 0 to 2 Cl at 2.97 Å
   P: 4 O at 1.53–1.55 Å
   Cl: 6 Ca at 2.97 Å
   O: 1 P at 1.53–1.55 Å, 3 Ca at 2.29–3.12 Å


## Lowest-energy products of mixtures of solids, 0 K

CaCl2 + Pd: no products of lower energy found

2 HgCl2 + 2 Cu = 2 CuCl + Hg2Cl2
Formation energies (kJ/mol): HgCl2 -230; Cu 0; CuCl -136; Hg2Cl2 -263.
ΔE = 2×(-136) + 1×(-263) − 2×(-230) − 2×(0) = -75 ± 15 kJ/mol

TaBr5 + PrBr3: no products of lower energy found

NdF3 + Ag: no products of lower energy found

LiI + NdI3: no products of lower energy found

HgI2 + SnI2: no products of lower energy found